Relaxed crystal structures (computed, machine-learned potential, ±0.03 eV/atom)

La2Bi2O7
Space group P2_1 (No. 4), 44 atoms in the conventional cell
Cell: a = 8.131 Å, b = 5.989 Å, c = 14.211 Å, β = 101.56 °
La ×2 at 0.7704 0.2793 0.9376; neighbours 8 O at 2.39–3.40 Å
La ×2 at 0.6385 0.8310 0.5666; neighbours 7 O at 2.40–2.83 Å
La ×2 at 0.7728 0.7758 0.1138; neighbours 10 O at 2.36–3.40 Å
La ×2 at 0.8392 0.2848 0.3875; neighbours 8 O at 2.52–2.77 Å
Bi ×2 at 0.5656 0.7634 0.3165; neighbours 6 O at 2.02–2.19 Å
Bi ×2 at 0.5199 0.2722 0.1196; neighbours 6 O at 2.12–2.60 Å
Bi ×2 at 0.9278 0.2884 0.6748; neighbours 6 O at 2.05–2.21 Å
Bi ×2 at 0.9480 0.8002 0.8419; neighbours 5 O at 2.10–2.56 Å
O ×2 at 0.4879 0.8670 0.1794; neighbours 2 Bi at 2.02–2.60 Å, 2 La at 2.46–2.72 Å
O ×2 at 0.5677 0.0417 0.4077; neighbours 1 Bi at 2.11 Å, 3 La at 2.49–2.71 Å
O ×2 at 0.6810 0.1647 0.6670; neighbours 2 Bi at 2.12–2.15 Å, 1 La at 2.44 Å
O ×2 at 0.7279 0.8848 0.9338; neighbours 2 Bi at 2.12–2.47 Å, 2 La at 2.39–2.59 Å
O ×2 at 0.6397 0.5662 0.4405; neighbours 1 Bi at 2.11 Å, 3 La at 2.40–2.65 Å
O ×2 at 0.5769 0.5156 0.0188; neighbours 2 Bi at 2.16–2.50 Å, 4 La at 2.43–3.40 Å
O ×2 at 0.6047 0.4536 0.2589; neighbours 2 Bi at 2.08–2.24 Å, 2 La at 2.57–3.31 Å
O ×2 at 0.8824 0.6114 0.6292; neighbours 1 Bi at 2.05 Å, 2 La at 2.40–2.54 Å
O ×2 at 0.9265 0.3778 0.8146; neighbours 2 Bi at 2.06–2.56 Å, 2 La at 2.43–2.53 Å
O ×2 at 0.8102 0.9046 0.3068; neighbours 2 Bi at 2.19–2.21 Å, 2 La at 2.54–2.81 Å
O ×2 at 0.8124 0.1652 0.1049; neighbours 2 Bi at 2.10–2.51 Å, 2 La at 2.36–2.43 Å
O ×2 at 0.9161 0.1034 0.5502; neighbours 1 Bi at 2.08 Å, 3 La at 2.52–2.83 Å
O ×2 at 0.0423 0.0392 0.9551; neighbours 1 Bi at 2.18 Å, 3 La at 2.41–2.61 Å
O ×2 at 0.0591 0.0081 0.7431; neighbours 2 Bi at 2.12–2.20 Å, 2 La at 2.56–2.73 Å
Volume 169.5 Å³ per formula unit, formation energy -2.277 eV/atom

---

La3Bi3O11
Space group P1 (No. 1), 68 atoms in the conventional cell
Cell: a = 9.911 Å, b = 9.915 Å, c = 10.104 Å, α = 89.52 °, β = 89.28 °, γ = 89.81 °
La: neighbours 8 to 9 O at 2.31–3.41 Å
Bi: neighbours 6 O at 2.01–2.55 Å
O: neighbours 0 to 2 Bi at 2.01–2.55 Å, 2 to 4 La at 2.31–3.41 Å
Volume 248.2 Å³ per formula unit, formation energy -2.209 eV/atom

---

La2BiO2
Space group I4/mmm (No. 139), 10 atoms in the conventional cell
Cell: a = 4.070 Å, c = 13.917 Å
La ×4 at 0.5000 0.5000 0.1632; neighbours 4 O at 2.37 Å
Bi ×2 at 0.0000 0.0000 0.0000
O ×4 at 0.0000 0.5000 0.2500; neighbours 4 La at 2.37 Å
Volume 115.3 Å³ per formula unit, formation energy -2.932 eV/atom

---

LaBiS2O
Space group P4/nmm (No. 129), 10 atoms in the conventional cell, origin choice 2
Cell: a = 4.000 Å, c = 14.164 Å
La ×2 at 0.7500 0.7500 0.8682; neighbours 6 S at 2.61–3.14 Å
Bi ×2 at 0.7500 0.7500 0.4150; neighbours 4 O at 2.33 Å, 4 S at 3.16 Å
S ×2 at 0.7500 0.7500 0.6838; neighbours 1 La at 2.61 Å, 4 Bi at 3.16 Å
S ×2 at 0.7500 0.7500 0.0896; neighbours 5 La at 2.89–3.14 Å
O ×2 at 0.7500 0.2500 0.5000; neighbours 4 Bi at 2.33 Å
Volume 113.3 Å³ per formula unit, formation energy -1.565 eV/atom

---

Sr2LaBiO6
Space group Fm-3m (No. 225), 40 atoms in the conventional cell
Cell: a = 8.701 Å
Sr ×8 at 0.7500 0.2500 0.7500; neighbours 12 O at 3.08 Å
La ×4 at 0.5000 0.0000 0.0000; neighbours 6 O at 2.30 Å
Bi ×4 at 0.5000 0.5000 0.0000; neighbours 6 O at 2.05 Å
O ×24 at 0.7361 0.0000 0.5000; neighbours 1 Bi at 2.05 Å, 1 La at 2.30 Å, 4 Sr at 3.08 Å
Volume 164.7 Å³ per formula unit, formation energy -2.475 eV/atom

---

Sr2LaBiO6
Space group Pn-3 (No. 201), 40 atoms in the conventional cell, origin choice 2
Cell: a = 8.603 Å
Sr ×2 at 0.2500 0.2500 0.2500; neighbours 12 O at 3.03 Å
Sr ×6 at 0.7500 0.7500 0.2500; neighbours 8 O at 2.51–3.15 Å
La ×4 at 0.0000 0.0000 0.0000; neighbours 6 O at 2.35 Å
Bi ×4 at 0.5000 0.5000 0.5000; neighbours 6 O at 2.08 Å
O ×24 at 0.9607 0.0494 0.2662; neighbours 1 Bi at 2.08 Å, 1 La at 2.35 Å, 3 Sr at 2.51–3.15 Å
Volume 159.2 Å³ per formula unit, formation energy -2.581 eV/atom

---

Sr2LaBiO6
Space group P2_1/c (No. 14), 20 atoms in the conventional cell
Cell: a = 5.955 Å, b = 6.147 Å, c = 10.369 Å, β = 124.72 °
Sr ×4 at 0.2631 0.0497 0.2488; neighbours 8 O at 2.50–3.08 Å
La ×2 at 0.0000 0.5000 0.0000; neighbours 6 O at 2.36–2.39 Å
Bi ×2 at 0.5000 0.0000 0.0000; neighbours 6 O at 2.09–2.10 Å
O ×4 at 0.6201 0.7190 0.9385; neighbours 1 Bi at 2.10 Å, 1 La at 2.39 Å, 3 Sr at 2.52–3.08 Å
O ×4 at 0.7304 0.1875 0.9475; neighbours 1 Bi at 2.09 Å, 1 La at 2.36 Å, 3 Sr at 2.52–3.04 Å
O ×4 at 0.1613 0.4546 0.2682; neighbours 1 Bi at 2.10 Å, 1 La at 2.39 Å, 2 Sr at 2.50–2.60 Å
Volume 156.0 Å³ per formula unit, formation energy -2.630 eV/atom

---

LaBi3Ti3O12
Space group Pc (No. 7), 38 atoms in the conventional cell
Cell: a = 16.638 Å, b = 5.378 Å, c = 5.400 Å, β = 99.10 °
La ×2 at 0.1183 0.7472 0.7796; neighbours 12 O at 2.45–3.18 Å
Ti ×2 at 0.7286 0.2548 0.5733; neighbours 6 O at 1.75–2.34 Å
Ti ×2 at 0.9893 0.2487 0.6987; neighbours 6 O at 1.86–2.03 Å
Ti ×2 at 0.2449 0.2485 0.8404; neighbours 6 O at 1.77–2.32 Å
Bi ×2 at 0.4082 0.2298 0.3609; neighbours 6 O at 2.18–2.55 Å
Bi ×2 at 0.8521 0.7621 0.5831; neighbours 8 O at 2.21–2.92 Å
Bi ×2 at 0.5625 0.2683 0.9455; neighbours 6 O at 2.19–2.64 Å
O ×2 at 0.9795 0.5428 0.9217; neighbours 2 Ti at 1.86–2.01 Å, 2 La at 2.77–3.18 Å, 2 Bi at 2.83–2.92 Å
O ×2 at 0.2282 0.5076 0.5917; neighbours 2 Ti at 1.92 Å, 2 La at 2.57–2.66 Å
O ×2 at 0.2130 0.0044 0.5739; neighbours 2 Ti at 1.96–1.98 Å, 2 La at 2.45–2.49 Å
O ×2 at 0.4861 0.5078 0.6768; neighbours 4 Bi at 2.19–2.47 Å
O ×2 at 0.3520 0.2059 0.9024; neighbours 1 Ti at 1.77 Å, 2 Bi at 2.51–2.55 Å
O ×2 at 0.8688 0.1842 0.6803; neighbours 2 Ti at 2.02–2.34 Å, 2 Bi at 2.25–2.34 Å
O ×2 at 0.4870 0.0072 0.6759; neighbours 4 Bi at 2.18–2.41 Å
O ×2 at 0.1044 0.2873 0.7720; neighbours 2 Ti at 1.90–2.32 Å, 4 La at 2.48–2.91 Å
O ×2 at 0.7628 0.5296 0.8238; neighbours 2 Ti at 1.93–2.02 Å, 2 Bi at 2.44–2.46 Å
O ×2 at 0.0014 0.0450 0.0193; neighbours 2 Ti at 1.88–2.03 Å, 2 La at 2.48–2.97 Å, 1 Bi at 2.76 Å
O ×2 at 0.7404 0.0512 0.8949; neighbours 2 Ti at 1.93–2.04 Å, 1 Bi at 2.21 Å
O ×2 at 0.6232 0.2968 0.5241; neighbours 1 Ti at 1.75 Å, 2 Bi at 2.56–2.64 Å
Volume 238.5 Å³ per formula unit, formation energy -2.595 eV/atom

BaCaLaBiO6 polymorphs (±1.5 kcal/mol)

1) F-43m, 150.6 Å³ per formula unit, energy above the lowest 38.7 kcal/mol
   Ba: 12 O at 2.99 Å
   Ca: 6 O at 2.18 Å
   La: 12 O at 2.99 Å
   Bi: 6 O at 2.04 Å
   O: 1 Bi at 2.04 Å, 1 Ca at 2.18 Å, 2 Ba at 2.99 Å, 2 La at 2.99 Å

2) P222, 158.4 Å³ per formula unit, energy above the lowest 18.0 kcal/mol
   Ba: 8 to 12 O at 2.63–3.23 Å
   Ca: 4 to 8 O at 2.35–3.14 Å
   La: 6 O at 2.33–2.44 Å
   Bi: 6 O at 2.07–2.13 Å
   O: 1 Bi at 2.07–2.13 Å, 1 La at 2.33–2.44 Å, 1 to 3 Ba at 2.63–3.23 Å, 0 to 2 Ca at 2.35–3.14 Å

3) P4_2, 152.0 Å³ per formula unit, energy above the lowest 0.0 kcal/mol
   Ba: 10 O at 2.65–3.08 Å
   Ca: 6 O at 2.26–2.37 Å
   La: 8 O at 2.37–3.02 Å
   Bi: 6 O at 2.05–2.16 Å
   O: 1 Bi at 2.05–2.16 Å, 1 Ca at 2.26–2.37 Å, 1 to 2 Ba at 2.65–3.08 Å, 1 to 2 La at 2.37–3.02 Å